Relaxed crystal structures (computed, machine-learned potential, ±0.05 eV/atom)

### Na2Sc4In4SiS11O48
Space group P1 (No. 1), 210 atoms in the conventional cell
Cell: a = 8.587 Å, b = 14.866 Å, c = 22.933 Å, α = 89.98 °, β = 89.76 °, γ = 89.90 °
Na: neighbours 5 to 7 O at 2.22–3.04 Å
Sc: neighbours 6 O at 1.87–2.18 Å
In: neighbours 6 O at 1.94–2.28 Å
Si: neighbours 4 O at 1.59–1.64 Å
S: neighbours 4 O at 1.44–1.49 Å
O: neighbours 0 to 1 S at 1.44–1.49 Å, 0 to 1 Sc at 1.87–2.18 Å, 0 to 1 In at 1.94–2.28 Å, 0 to 1 Si at 1.59–1.64 Å, 0 to 1 Na at 2.22–3.04 Å
Volume 975.8 Å³ per formula unit, formation energy -2.113 eV/atom

### Li9Ga3P8O29
Space group P-3c1 (No. 165), 98 atoms in the conventional cell
Cell: a = 9.596 Å, c = 13.505 Å
Li ×12 at 0.2361 0.8997 0.4367; neighbours 4 O at 1.93–2.03 Å
Li ×4 at 0.3333 0.6667 0.6187; neighbours 4 O at 1.81–2.11 Å
Li ×2 at 0.0000 0.0000 0.5000; neighbours 6 O at 2.35 Å
Ga ×6 at 0.0000 0.5667 0.7500; neighbours 6 O at 1.95 Å
P ×4 at 0.6667 0.3333 0.1265; neighbours 4 O at 1.50–1.54 Å
P ×12 at 0.7735 0.6834 0.8443; neighbours 4 O at 1.50–1.59 Å
O ×6 at 0.0000 0.7887 0.2500; neighbours 2 P at 1.59 Å
O ×12 at 0.8108 0.3200 0.1654; neighbours 1 P at 1.54 Å, 1 Ga at 1.95 Å, 1 Li at 1.99 Å
O ×12 at 0.6249 0.1068 0.3331; neighbours 1 P at 1.52 Å, 1 Ga at 1.95 Å, 1 Li at 2.11 Å
O ×12 at 0.2247 0.9968 0.9341; neighbours 1 P at 1.50 Å, 3 Li at 1.94–2.35 Å
O ×12 at 0.2549 0.3315 0.6557; neighbours 1 P at 1.51 Å, 1 Li at 1.93 Å, 1 Ga at 1.96 Å
O ×4 at 0.6667 0.3333 0.5154; neighbours 1 P at 1.50 Å, 1 Li at 1.81 Å
Volume 538.5 Å³ per formula unit, formation energy -2.593 eV/atom
Same arrangement of atoms: Li9V3P8O29, Li9Co3P8O29, Li9Al3P8O29, Li9Cr3P8O29

### RbMn4P3O12
Space group Pnnm (No. 58), 80 atoms in the conventional cell
Cell: a = 9.827 Å, b = 16.697 Å, c = 6.414 Å
Rb ×4 at 0.7008 0.0329 0.5000; neighbours 10 O at 2.85–3.72 Å
Mn ×4 at 0.0210 0.3593 0.5000; neighbours 6 O at 2.03–2.39 Å
Mn ×8 at 0.2501 0.7036 0.2474; neighbours 6 O at 2.11–2.49 Å
Mn ×4 at 0.5447 0.5949 0.5000; neighbours 5 O at 2.06–2.21 Å
P ×4 at 0.5443 0.6679 0.0000; neighbours 4 O at 1.51–1.58 Å
P ×4 at 0.7129 0.9626 0.0000; neighbours 4 O at 1.51–1.55 Å
P ×4 at 0.5421 0.2192 0.5000; neighbours 4 O at 1.53–1.57 Å
O ×8 at 0.3325 0.0881 0.1900; neighbours 1 P at 1.55 Å, 2 Mn at 2.13–2.39 Å, 1 Rb at 2.85 Å
O ×4 at 0.1117 0.1827 0.5000; neighbours 1 P at 1.55 Å, 2 Mn at 2.12 Å
O ×8 at 0.4044 0.8201 0.3015; neighbours 1 P at 1.53 Å, 2 Mn at 2.17–2.49 Å, 1 Rb at 2.95 Å
O ×8 at 0.5883 0.6240 0.8049; neighbours 1 P at 1.51 Å, 1 Mn at 2.06 Å, 1 Rb at 2.86 Å
O ×4 at 0.6143 0.7533 0.0000; neighbours 1 P at 1.58 Å, 3 Mn at 2.21 Å
O ×4 at 0.1141 0.7263 0.0000; neighbours 1 P at 1.54 Å, 2 Mn at 2.11 Å
O ×4 at 0.1038 0.1942 0.0000; neighbours 1 P at 1.57 Å, 3 Mn at 2.17–2.21 Å
O ×4 at 0.3539 0.9558 0.0000; neighbours 1 P at 1.51 Å, 1 Mn at 2.03 Å, 2 Rb at 3.26 Å
O ×4 at 0.6324 0.4765 0.5000; neighbours 1 P at 1.54 Å, 2 Mn at 2.11–2.16 Å, 2 Rb at 3.72 Å
Volume 263.1 Å³ per formula unit, formation energy -2.519 eV/atom

### KLiH2PO4F
Space group P2_1/c (No. 14), 40 atoms in the conventional cell
Cell: a = 5.364 Å, b = 7.372 Å, c = 12.355 Å, β = 108.76 °
K ×4 at 0.3342 0.2232 0.6558; neighbours 2 F at 2.71–3.42 Å, 7 O at 2.71–3.18 Å
Li ×4 at 0.1819 0.0405 0.3633; neighbours 4 O at 1.90–1.95 Å
P ×4 at 0.7409 0.2724 0.9488; neighbours 3 O at 1.50 Å, 1 F at 1.59 Å
H ×4 at 0.8575 0.0941 0.1601; neighbours 1 O at 0.97 Å
H ×4 at 0.9540 0.8962 0.1588; neighbours 1 O at 0.98 Å
O ×4 at 0.0014 0.2879 0.9270; neighbours 1 P at 1.51 Å, 1 Li at 1.91 Å, 1 K at 2.82 Å
O ×4 at 0.5192 0.3749 0.8659; neighbours 1 P at 1.50 Å, 1 Li at 1.90 Å, 2 K at 2.71–2.72 Å
O ×4 at 0.7659 0.2962 0.0734; neighbours 1 P at 1.51 Å, 1 Li at 1.95 Å, 2 K at 2.82–2.89 Å
O ×4 at 0.9428 0.9944 0.2102; neighbours 2 H at 0.97 Å, 1 Li at 1.94 Å, 2 K at 3.02–3.18 Å
F ×4 at 0.6634 0.0648 0.9239; neighbours 1 P at 1.59 Å, 2 K at 2.71–3.42 Å
Volume 115.7 Å³ per formula unit, formation energy -2.260 eV/atom

### Na3Ni7O12
Space group P1 (No. 1), 22 atoms in the conventional cell
Cell: a = 5.330 Å, b = 5.716 Å, c = 7.640 Å, α = 99.52 °, β = 95.91 °, γ = 105.68 °
Na ×1 at 0.4961 0.5771 0.8349; neighbours 6 O at 2.25–2.37 Å
Na ×1 at 0.5053 0.0823 0.8266; neighbours 6 O at 2.22–2.36 Å
Na ×1 at 0.4976 0.2764 0.4822; neighbours 6 O at 2.16–2.42 Å
Ni ×1 at 0.0159 0.9999 0.0067; neighbours 6 O at 1.85–1.91 Å
Ni ×1 at 0.0015 0.4955 0.0037; neighbours 6 O at 2.00–2.09 Å
Ni ×1 at 0.9960 0.6669 0.6622; neighbours 6 O at 1.88–2.24 Å
Ni ×1 at 0.9934 0.8328 0.3317; neighbours 6 O at 1.82–1.91 Å
Ni ×1 at 0.9966 0.3362 0.3306; neighbours 6 O at 1.89–2.17 Å
Ni ×1 at 0.9910 0.1638 0.6664; neighbours 6 O at 1.89–2.14 Å
Ni ×1 at 0.5013 0.9053 0.1747; neighbours 6 O at 2.05–2.19 Å
O ×1 at 0.2307 0.7992 0.9380; neighbours 4 Ni at 1.88–2.24 Å, 2 Na at 2.22–2.26 Å
O ×1 at 0.1777 0.9439 0.5698; neighbours 3 Ni at 1.89 Å, 2 Na at 2.36–2.42 Å
O ×1 at 0.2059 0.2649 0.9179; neighbours 3 Ni at 1.85–2.04 Å, 2 Na at 2.24 Å
O ×1 at 0.1752 0.4348 0.5715; neighbours 3 Ni at 1.89–1.92 Å, 2 Na at 2.26–2.37 Å
O ×1 at 0.1959 0.6273 0.2582; neighbours 4 Ni at 1.86–2.18 Å
O ×1 at 0.2154 0.0834 0.2365; neighbours 4 Ni at 1.87–2.17 Å, 1 Na at 2.20 Å
O ×1 at 0.8212 0.8930 0.7723; neighbours 3 Ni at 1.89–1.92 Å, 2 Na at 2.27–2.29 Å
O ×1 at 0.7921 0.5736 0.4130; neighbours 3 Ni at 1.82–2.02 Å, 1 Na at 2.16 Å
O ×1 at 0.8039 0.3916 0.7464; neighbours 3 Ni at 1.88–2.04 Å, 3 Na at 2.25–2.34 Å
O ×1 at 0.7963 0.7419 0.0994; neighbours 4 Ni at 1.88–2.12 Å, 1 Na at 2.33 Å
O ×1 at 0.7882 0.0504 0.3962; neighbours 4 Ni at 1.89–2.14 Å, 1 Na at 2.35 Å
O ×1 at 0.8028 0.1932 0.0944; neighbours 4 Ni at 1.88–2.19 Å, 1 Na at 2.34 Å
Volume 218.3 Å³ per formula unit, formation energy -1.216 eV/atom

### EuNi9Ge4
Space group I4/mcm (No. 140), 56 atoms in the conventional cell
Cell: a = 8.295 Å, c = 11.079 Å
Eu ×4 at 0.5000 0.5000 0.2500; neighbours 8 Ge at 3.34 Å, 16 Ni at 3.37–3.43 Å
Ni ×16 at 0.6846 0.1846 0.1174; neighbours 6 Ni at 2.41–2.63 Å, 4 Ge at 2.49–2.55 Å, 2 Eu at 3.37 Å
Ni ×4 at 0.0000 0.5000 0.5000; neighbours 4 Ge at 2.37 Å, 8 Ni at 2.39–2.53 Å
Ni ×16 at 0.1133 0.6133 0.1789; neighbours 8 Ni at 2.39–2.66 Å, 2 Ge at 2.47 Å, 2 Eu at 3.43 Å
Ge ×16 at 0.0527 0.2187 0.5000; neighbours 7 Ni at 2.37–2.55 Å, 3 Ge at 2.64–2.68 Å, 2 Eu at 3.34 Å
Volume 190.6 Å³ per formula unit, formation energy -0.187 eV/atom
Same arrangement of atoms: LaCu9Sn4, PrCu9Sn4, CeCu9Sn4